Solid-state reactions, energies at 0 K (calculated, from a machine-learned potential)

3 KBr + LuI3 = 3 KI + LuBr3   -36 ± 7 kJ/mol
3 BaF2 + 2 GaBr3 = 3 BaBr2 + 2 GaF3   -124 ± 12 kJ/mol
2 CdCl2 + ZrI4 = 2 CdI2 + ZrCl4   -112 ± 8 kJ/mol
Ag2Se + SrTe = Ag2Te + SrSe   -61 ± 14 kJ/mol

* * *

ScN + LuBr3 = ScBr3 + LuN   0.86 ± 0.2 eV
3 BeTe + La2O3 = 3 BeO + La2Te3   −6.21 ± 0.3 eV
2 RbF + CdO = Rb2O + CdF2   3.55 ± 0.1 eV
Al2Te3 + 2 YCl3 = 2 AlCl3 + Y2Te3   0.78 ± 0.4 eV